## Relaxed crystal structures (calculated, ±0.05 eV/atom)

### AlC6
Space group C2 (No. 5), 14 atoms in the conventional cell
Cell: a = 7.513 Å, b = 9.699 Å, c = 3.411 Å, β = 98.53 °
Al ×2 at 0.5000 0.3830 0.0000
C ×4 at 0.7170 0.2753 0.1440
C ×4 at 0.3530 0.7141 0.2931
C ×2 at 0.5000 0.6398 0.5000
C ×2 at 0.5000 0.4981 0.5000
Volume 122.9 Å³ per formula unit, formation energy 1.000 eV/atom

### TiNi2Zn
Space group P4/mmm (No. 123), 4 atoms in the conventional cell
Cell: a = 3.007 Å, c = 5.633 Å
Ti ×1 at 0.0000 0.0000 0.0000
Zn ×1 at 0.0000 0.0000 0.5000
Ni ×2 at 0.5000 0.5000 0.7513
Volume 50.9 Å³ per formula unit, formation energy −0.361 eV/atom
Same arrangement of atoms: VFe2Al, MnIr2Ga, FeCoGa2, LiPt2Zn

### LiNiZn2
Space group Fm-3m (No. 225), 16 atoms in the conventional cell
Cell: a = 5.852 Å
Li ×4 at 0.5000 0.5000 0.5000
Zn ×8 at 0.2500 0.7500 0.2500
Ni ×4 at 0.5000 0.5000 0.0000
Volume 50.1 Å³ per formula unit, formation energy −0.232 eV/atom
Same arrangement of atoms: MgRh2Ga, MgIr2Ga, Mg2AgCd, TcPdAl2

### AlI3O9
Space group P6_3 (No. 173), 26 atoms in the conventional cell
Cell: a = 8.959 Å, c = 5.187 Å
Al ×2 at 0.6667 0.3333 0.5827
I ×6 at 0.3127 0.9772 0.7236
O ×6 at 0.5505 0.4190 0.3747
O ×6 at 0.8064 0.2887 0.8065
O ×6 at 0.1715 0.9556 0.9806
Volume 180.3 Å³ per formula unit, formation energy −0.928 eV/atom
Same arrangement of atoms: FeI3O9, InI3O9, GaI3O9

* * *

## Relaxed crystal structures (±1.2 kcal/mol per atom)

### Ti2C3N6
Space group C2/c (No. 15), 44 atoms in the conventional cell
Cell: a = 9.868 Å, b = 5.635 Å, c = 9.989 Å, β = 107.00 °
Ti ×8 at 0.4090 0.7485 0.4981; neighbours 6 N at 2.09–2.19 Å
C ×8 at 0.3436 0.0927 0.2559; neighbours 2 N at 1.22 Å
C ×4 at 0.5000 0.5566 0.2500; neighbours 2 N at 1.22 Å
N ×8 at 0.4043 0.0546 0.3790; neighbours 1 C at 1.22 Å, 2 Ti at 2.09–2.19 Å
N ×8 at 0.5207 0.5545 0.3768; neighbours 1 C at 1.22 Å, 2 Ti at 2.11–2.16 Å
N ×8 at 0.7126 0.1369 0.3679; neighbours 1 C at 1.22 Å, 2 Ti at 2.09–2.14 Å
Volume 132.8 Å³ per formula unit, formation energy -92 kcal/mol

---

### Gd5C6Cl3
Space group C2/m (No. 12), 56 atoms in the conventional cell
Cell: a = 21.437 Å, b = 3.699 Å, c = 15.204 Å, β = 122.73 °
Gd ×4 at 0.1710 0.0000 0.8788; neighbours 9 C at 2.36–2.69 Å, 1 Cl at 3.55 Å
Gd ×4 at 0.8330 0.0000 0.8914; neighbours 6 C at 2.36–2.67 Å, 2 Cl at 2.83 Å
Gd ×4 at 0.9921 0.5000 0.6021; neighbours 5 C at 2.40–2.61 Å, 3 Cl at 2.86–2.91 Å
Gd ×4 at 0.6642 0.5000 0.6383; neighbours 5 C at 2.29–2.69 Å, 3 Cl at 2.76–2.98 Å
Gd ×4 at 0.9940 0.5000 0.8871; neighbours 5 C at 2.40–2.61 Å, 3 Cl at 2.86–2.99 Å
C ×4 at 0.0374 0.0000 0.0300; neighbours 1 C at 1.35 Å, 5 Gd at 2.36–2.61 Å
C ×4 at 0.6966 0.0000 0.7758; neighbours 1 C at 1.31 Å, 5 Gd at 2.47–2.67 Å
C ×4 at 0.5377 0.5000 0.5285; neighbours 1 C at 1.36 Å, 5 Gd at 2.29–2.61 Å
C ×4 at 0.6239 0.0000 0.7268; neighbours 1 C at 1.31 Å, 5 Gd at 2.40–2.69 Å
C ×4 at 0.1250 0.5000 0.9601; neighbours 1 C at 1.32 Å, 5 Gd at 2.40–2.69 Å
C ×4 at 0.8019 0.5000 0.9812; neighbours 1 C at 1.32 Å, 5 Gd at 2.36–2.64 Å
Cl ×4 at 0.8287 0.5000 0.7470; neighbours 4 Gd at 2.83–2.99 Å
Cl ×4 at 0.6689 0.0000 0.5073; neighbours 3 Gd at 2.76–2.91 Å
Cl ×4 at 0.9739 0.0000 0.7304; neighbours 5 Gd at 2.86–3.55 Å
Volume 253.6 Å³ per formula unit, formation energy -348 kcal/mol

---

### Na4Zn2Nb2Si3S3O24
Space group P1 (No. 1), 114 atoms in the conventional cell
Cell: a = 8.754 Å, b = 8.774 Å, c = 22.031 Å, α = 90.25 °, β = 91.74 °, γ = 119.50 °
Na: neighbours 5 to 8 O at 2.17–2.90 Å
Nb: neighbours 6 O at 1.81–2.32 Å
Zn: neighbours 4 to 5 O at 1.86–2.34 Å
Si: neighbours 4 O at 1.56–1.71 Å
S: neighbours 4 O at 1.42–1.57 Å
O: neighbours 0 to 1 Si at 1.56–1.71 Å, 0 to 1 Zn at 1.86–2.34 Å, 0 to 3 Na at 2.17–2.90 Å, 0 to 1 S at 1.42–1.57 Å, 0 to 1 Nb at 1.81–2.32 Å
Volume 490.5 Å³ per formula unit, formation energy -1987 kcal/mol

---

### RbMnZrF7
Space group Cmcm (No. 63), 40 atoms in the conventional cell
Cell: a = 6.638 Å, b = 10.900 Å, c = 8.249 Å
Rb ×4 at 0.5000 0.0000 0.5000; neighbours 10 F at 2.89–3.25 Å
Zr ×4 at 0.5000 0.6916 0.2500; neighbours 7 F at 2.02–2.10 Å
Mn ×4 at 0.5000 0.3085 0.2500; neighbours 7 F at 2.11–2.25 Å
F ×8 at 0.6986 0.8583 0.7500; neighbours 1 Zr at 2.07 Å, 1 Mn at 2.25 Å, 2 Rb at 2.89 Å
F ×8 at 0.3175 0.1515 0.7500; neighbours 1 Zr at 2.10 Å, 1 Mn at 2.15 Å, 2 Rb at 2.91 Å
F ×8 at 0.5000 0.7014 0.4944; neighbours 1 Zr at 2.02 Å, 1 Mn at 2.11 Å, 1 Rb at 3.25 Å
F ×4 at 0.5000 0.5049 0.2500; neighbours 1 Zr at 2.03 Å, 1 Mn at 2.14 Å
Volume 149.2 Å³ per formula unit, formation energy -821 kcal/mol